Relaxed crystal structures (computed, ±0.05 eV/atom)

ZrO
Space group R-3m (No. 166), 6 atoms in the conventional cell
Cell: a = 2.989 Å, c = 9.138 Å
Zr ×3 at 0.0000 0.0000 0.0000; neighbours 6 O at 2.30 Å
O ×3 at 0.6667 0.3333 0.8333; neighbours 6 Zr at 2.30 Å
Volume 23.6 Å³ per formula unit, formation energy -2.526 eV/atom

---

SrCa3Mg4Si8O24
Space group P2 (No. 3), 40 atoms in the conventional cell
Cell: a = 5.238 Å, b = 8.949 Å, c = 9.731 Å, β = 105.53 °
Sr ×1 at 0.0000 0.1942 0.0000; neighbours 8 O at 2.45–2.71 Å
Ca ×1 at 0.0000 0.6983 0.5000; neighbours 8 O at 2.34–2.70 Å
Ca ×1 at 0.5000 0.8009 0.0000; neighbours 8 O at 2.36–2.70 Å
Ca ×1 at 0.5000 0.3017 0.5000; neighbours 8 O at 2.35–2.70 Å
Mg ×1 at 0.0000 0.5930 0.0000; neighbours 6 O at 2.04–2.08 Å
Mg ×1 at 0.0000 0.0916 0.5000; neighbours 6 O at 2.03–2.13 Å
Mg ×1 at 0.5000 0.4116 0.0000; neighbours 6 O at 2.06–2.10 Å
Mg ×1 at 0.5000 0.9076 0.5000; neighbours 6 O at 2.05–2.11 Å
Si ×2 at 0.9731 0.9041 0.7844; neighbours 4 O at 1.58–1.68 Å
Si ×2 at 0.9778 0.4090 0.2866; neighbours 4 O at 1.59–1.69 Å
Si ×2 at 0.5303 0.0919 0.2172; neighbours 4 O at 1.58–1.69 Å
Si ×2 at 0.5207 0.5938 0.7129; neighbours 4 O at 1.59–1.69 Å
O ×2 at 0.0653 0.7500 0.8616; neighbours 1 Si at 1.58 Å, 1 Mg at 2.04 Å, 1 Ca at 2.36 Å
O ×2 at 0.0680 0.2516 0.3592; neighbours 1 Si at 1.59 Å, 1 Mg at 2.08 Å, 1 Ca at 2.35 Å
O ×2 at 0.4518 0.2492 0.1433; neighbours 1 Si at 1.58 Å, 1 Mg at 2.08 Å, 1 Sr at 2.45 Å
O ×2 at 0.4304 0.7496 0.6383; neighbours 1 Si at 1.59 Å, 1 Mg at 2.05 Å, 1 Ca at 2.34 Å
O ×2 at 0.8903 0.9111 0.6143; neighbours 1 Si at 1.60 Å, 2 Mg at 2.05–2.13 Å, 1 Ca at 2.35 Å
O ×2 at 0.8908 0.4205 0.1167; neighbours 1 Si at 1.60 Å, 2 Mg at 2.06–2.08 Å, 1 Sr at 2.46 Å
O ×2 at 0.6121 0.0866 0.3873; neighbours 1 Si at 1.60 Å, 2 Mg at 2.03–2.11 Å, 1 Ca at 2.37 Å
O ×2 at 0.6066 0.5878 0.8834; neighbours 1 Si at 1.60 Å, 2 Mg at 2.07–2.10 Å, 1 Ca at 2.36 Å
O ×2 at 0.7342 0.9796 0.8463; neighbours 2 Si at 1.67–1.69 Å, 1 Sr at 2.60 Å, 1 Ca at 2.70 Å
O ×2 at 0.7439 0.4828 0.3526; neighbours 2 Si at 1.66–1.69 Å, 2 Ca at 2.56–2.70 Å
O ×2 at 0.7614 0.0141 0.1519; neighbours 2 Si at 1.66–1.68 Å, 1 Ca at 2.57 Å, 1 Sr at 2.71 Å
O ×2 at 0.7558 0.5189 0.6483; neighbours 2 Si at 1.67–1.69 Å, 2 Ca at 2.57–2.70 Å
Volume 439.5 Å³ per formula unit, formation energy -3.340 eV/atom

---

BSn3
Space group Cm (No. 8), 8 atoms in the conventional cell
Cell: a = 11.354 Å, b = 4.113 Å, c = 4.004 Å, β = 110.41 °
Sn ×2 at 0.1662 0.5000 0.1336; neighbours 1 B at 2.47 Å, 6 Sn at 3.02–3.23 Å
Sn ×2 at 0.0376 0.0000 0.5260; neighbours 2 B at 2.40 Å, 7 Sn at 3.13–3.27 Å
Sn ×2 at 0.3355 0.0000 0.6222; neighbours 2 B at 2.31–2.50 Å, 5 Sn at 3.02–3.27 Å
B ×2 at 0.9611 0.5000 0.2181; neighbours 5 Sn at 2.31–2.50 Å
Volume 87.6 Å³ per formula unit, formation energy 0.488 eV/atom

---

Na6La3NbSi4S2O24
Space group P1 (No. 1), 120 atoms in the conventional cell
Cell: a = 9.035 Å, b = 9.258 Å, c = 22.711 Å, α = 89.26 °, β = 89.80 °, γ = 61.13 °
Na: neighbours 5 to 8 O at 2.19–3.04 Å
La: neighbours 6 to 8 O at 2.27–3.29 Å
Nb: neighbours 6 O at 1.88–2.28 Å
Si: neighbours 4 O at 1.59–1.72 Å
S: neighbours 4 O at 1.45–1.50 Å
O: neighbours 0 to 1 Si at 1.59–1.72 Å, 0 to 2 La at 2.27–3.29 Å, 0 to 1 S at 1.45–1.50 Å, 0 to 3 Na at 2.19–3.04 Å, 0 to 1 Nb at 1.88–2.28 Å
Volume 554.5 Å³ per formula unit, formation energy -2.765 eV/atom

---

CrN2
Space group P1 (No. 1), 12 atoms in the conventional cell
Cell: a = 4.473 Å, b = 5.126 Å, c = 7.017 Å, α = 108.30 °, β = 90.56 °, γ = 91.29 °
Cr ×1 at 0.6415 0.4987 0.5030; neighbours 6 N at 1.74–2.17 Å
Cr ×1 at 0.3731 0.9935 0.9734; neighbours 6 N at 1.73–2.61 Å
Cr ×1 at 0.0388 0.5114 0.8388; neighbours 5 N at 1.67–2.06 Å
Cr ×1 at 0.9549 0.0167 0.3335; neighbours 5 N at 1.65–2.06 Å
N ×1 at 0.1039 0.8292 0.0740; neighbours 3 Cr at 1.73–1.93 Å
N ×1 at 0.8938 0.3001 0.5829; neighbours 3 Cr at 1.74–1.92 Å
N ×1 at 0.1767 0.2683 0.9246; neighbours 2 Cr at 1.67–1.80 Å
N ×1 at 0.8309 0.7557 0.4029; neighbours 2 Cr at 1.65–1.87 Å
N ×1 at 0.3630 0.2199 0.3616; neighbours 1 N at 1.31 Å, 3 Cr at 1.89–2.61 Å
N ×1 at 0.6487 0.7117 0.8235; neighbours 1 N at 1.33 Å, 3 Cr at 1.97–2.17 Å
N ×1 at 0.3854 0.6345 0.7317; neighbours 1 N at 1.33 Å, 3 Cr at 1.91–2.08 Å
N ×1 at 0.5892 0.1560 0.2404; neighbours 1 N at 1.31 Å, 3 Cr at 1.98–2.12 Å
Volume 38.2 Å³ per formula unit, formation energy 0.370 eV/atom

---

Er2Br2O
Space group R-3m (No. 166), 15 atoms in the conventional cell
Cell: a = 3.595 Å, c = 28.368 Å
Er ×6 at 0.3333 0.6667 0.5432; neighbours 3 O at 2.41 Å, 3 Br at 2.82 Å
Br ×6 at 0.0000 0.0000 0.7231; neighbours 3 Er at 2.82 Å
O ×3 at 0.6667 0.3333 0.8333; neighbours 6 Er at 2.41 Å
Volume 105.9 Å³ per formula unit, formation energy -2.291 eV/atom
Same arrangement of atoms: Pr2Br2O, Lu2CCl2


Relaxed crystal structures (±0.03 eV/atom)

CdB2O4
Space group P1 (No. 1), 42 atoms in the conventional cell
Cell: a = 7.817 Å, b = 7.819 Å, c = 7.846 Å, α = 96.91 °, β = 96.98 °, γ = 97.18 °
Cd ×1 at 0.5839 0.8429 0.1872
Cd ×1 at 0.9518 0.5834 0.3375
Cd ×1 at 0.3374 0.9525 0.5825
Cd ×1 at 0.8435 0.1872 0.5838
Cd ×1 at 0.1877 0.5837 0.8429
Cd ×1 at 0.5829 0.3374 0.9520
B ×1 at 0.9876 0.8066 0.0388
B ×1 at 0.7166 0.8094 0.5677
B ×1 at 0.5574 0.4949 0.3261
B ×1 at 0.2450 0.2888 0.0650
B ×1 at 0.0662 0.2461 0.2902
B ×1 at 0.3264 0.5593 0.4959
B ×1 at 0.8072 0.0391 0.9877
B ×1 at 0.5686 0.7172 0.8100
B ×1 at 0.8102 0.5683 0.7171
B ×1 at 0.4952 0.3271 0.5591
B ×1 at 0.2909 0.0662 0.2465
B ×1 at 0.0381 0.9866 0.8061
O ×1 at 0.8512 0.8985 0.0735
O ×1 at 0.0416 0.6824 0.1193
O ×1 at 0.3876 0.9564 0.3136
O ×1 at 0.7433 0.9171 0.4542
O ×1 at 0.6599 0.5461 0.2112
O ×1 at 0.1047 0.3253 0.1473
O ×1 at 0.4210 0.5868 0.3602
O ×1 at 0.9570 0.3139 0.3870
O ×1 at 0.5869 0.8190 0.6761
O ×1 at 0.2108 0.6610 0.5460
O ×1 at 0.8190 0.6760 0.5866
O ×1 at 0.0709 0.8482 0.8960
O ×1 at 0.5857 0.3599 0.4215
O ×1 at 0.3264 0.1477 0.1056
O ×1 at 0.6827 0.1192 0.0412
O ×1 at 0.1516 0.1086 0.3298
O ×1 at 0.4549 0.7437 0.9175
O ×1 at 0.3622 0.4245 0.5894
O ×1 at 0.6781 0.5884 0.8208
O ×1 at 0.9173 0.4541 0.7431
O ×1 at 0.5461 0.2117 0.6609
O ×1 at 0.1186 0.0408 0.6820
O ×1 at 0.3130 0.3863 0.9561
O ×1 at 0.8967 0.0714 0.8490
Volume 78.0 Å³ per formula unit, formation energy -2.307 eV/atom

CaGa2O4
Space group P2_1/c (No. 14), 56 atoms in the conventional cell
Cell: a = 7.948 Å, b = 8.793 Å, c = 10.562 Å, β = 94.89 °
Ca ×4 at 0.5006 0.7134 0.8702
Ca ×4 at 0.0388 0.7362 0.8535
Ga ×4 at 0.7354 0.0593 0.8698
Ga ×4 at 0.3249 0.0545 0.8607
Ga ×4 at 0.1988 0.9048 0.6092
Ga ×4 at 0.7896 0.8907 0.6178
O ×4 at 0.5286 0.9726 0.8244
O ×4 at 0.2682 0.7455 0.7141
O ×4 at 0.2237 0.0867 0.6971
O ×4 at 0.7090 0.0706 0.5441
O ×4 at 0.9868 0.8364 0.5529
O ×4 at 0.6362 0.7429 0.5706
O ×4 at 0.8713 0.5638 0.2823
O ×4 at 0.2253 0.5846 0.4588
Volume 91.9 Å³ per formula unit, formation energy -2.610 eV/atom